# Nd2O3 with oxides of group 4 (calculated, machine-learned potential, ±0.18 eV)

Ti: reaction 2 TiO2 + Nd2O3 ⟶ Nd2Ti2O7; energy per formula unit of product −1.53 eV. Zr: reaction 2 ZrO2 + Nd2O3 ⟶ Nd2Zr2O7; energy per formula unit of product −0.68 eV. Hf: reaction 2 HfO2 + Nd2O3 ⟶ Nd2Hf2O7; energy per formula unit of product −0.80 eV.

* * *

# Crystal structures (±0.03 eV/atom)

### NaYSi2O6
Space group P2_1/c (No. 14), 40 atoms in the conventional cell
Cell: a = 5.393 Å, b = 13.675 Å, c = 7.569 Å, β = 109.71 °
Na ×4 at 0.3660 0.2297 0.9493; neighbours 6 O at 2.31–3.04 Å
Y ×4 at 0.4807 0.9930 0.7478; neighbours 7 O at 2.21–2.49 Å
Si ×4 at 0.0697 0.6402 0.3568; neighbours 4 O at 1.59–1.64 Å
Si ×4 at 0.9189 0.1372 0.5675; neighbours 4 O at 1.58–1.64 Å
O ×4 at 0.1835 0.7489 0.9192; neighbours 2 Si at 1.64 Å, 1 Na at 2.31 Å
O ×4 at 0.1135 0.8781 0.6547; neighbours 2 Si at 1.64 Å, 1 Y at 2.44 Å
O ×4 at 0.2350 0.1354 0.1681; neighbours 1 Si at 1.59 Å, 1 Y at 2.28 Å, 2 Na at 2.39–2.72 Å
O ×4 at 0.2154 0.3763 0.1982; neighbours 1 Si at 1.58 Å, 1 Y at 2.24 Å, 2 Na at 2.31–3.04 Å
O ×4 at 0.6995 0.4382 0.0802; neighbours 1 Si at 1.60 Å, 2 Y at 2.21–2.46 Å
O ×4 at 0.2871 0.5660 0.4839; neighbours 1 Si at 1.60 Å, 2 Y at 2.23–2.49 Å, 1 Na at 2.85 Å
Volume 131.4 Å³ per formula unit, formation energy -3.301 eV/atom

### Co2YO4
Space group I4_1/a (No. 88), 28 atoms in the conventional cell, origin choice 2
Cell: a = 5.565 Å, c = 9.582 Å
Y ×4 at 0.0000 0.7500 0.8750; neighbours 8 O at 2.35–2.37 Å
Co ×8 at 0.0000 0.0000 0.5000; neighbours 4 O at 1.84–1.90 Å
O ×16 at 0.2884 0.6044 0.4278; neighbours 2 Co at 1.84–1.90 Å, 2 Y at 2.35–2.37 Å
Volume 74.2 Å³ per formula unit, formation energy -2.160 eV/atom

### MgTi2O4
Space group P3m1 (No. 156), 42 atoms in the conventional cell
Cell: a = 5.941 Å, c = 14.811 Å
Mg ×1 at 0.6667 0.3333 0.9549; neighbours 4 O at 1.95 Å
Mg ×1 at 0.3333 0.6667 0.6231; neighbours 4 O at 1.96–1.99 Å
Mg ×1 at 0.0000 0.0000 0.6623; neighbours 6 O at 2.05–2.10 Å
Mg ×1 at 0.0000 0.0000 0.3008; neighbours 4 O at 1.90 Å
Mg ×1 at 0.3333 0.6667 0.9996; neighbours 6 O at 2.07–2.10 Å
Mg ×1 at 0.3333 0.6667 0.3713; neighbours 4 O at 1.98 Å
Ti ×3 at 0.1650 0.3300 0.8347; neighbours 6 O at 2.01–2.14 Å
Ti ×3 at 0.8302 0.6605 0.4992; neighbours 6 O at 2.03–2.08 Å
Ti ×1 at 0.6667 0.3333 0.3216; neighbours 6 O at 2.00–2.12 Å, 3 Ti at 2.74 Å
Ti ×1 at 0.6667 0.3333 0.7110; neighbours 4 O at 1.92 Å
Ti ×3 at 0.5119 0.0237 0.1714; neighbours 6 O at 2.01–2.16 Å, 3 Ti at 2.74–2.76 Å
Ti ×1 at 0.0000 0.0000 0.0488; neighbours 4 O at 1.86 Å
O ×3 at 0.4887 0.9774 0.9104; neighbours 2 Mg at 1.95–2.07 Å, 2 Ti at 2.01 Å
O ×1 at 0.3333 0.6667 0.7574; neighbours 1 Mg at 1.99 Å, 3 Ti at 2.08 Å
O ×3 at 0.1555 0.3110 0.5758; neighbours 2 Mg at 1.96–2.05 Å, 2 Ti at 2.03 Å
O ×3 at 0.8432 0.1568 0.7528; neighbours 3 Ti at 1.92–2.05 Å, 1 Mg at 2.10 Å
O ×1 at 0.0000 0.0000 0.4289; neighbours 1 Mg at 1.90 Å, 3 Ti at 2.03 Å
O ×1 at 0.0000 0.0000 0.9222; neighbours 4 Ti at 1.87–2.14 Å
O ×3 at 0.8312 0.6625 0.2493; neighbours 1 Mg at 1.90 Å, 3 Ti at 2.00 Å
O ×3 at 0.5135 0.4865 0.4174; neighbours 1 Mg at 1.98 Å, 3 Ti at 2.03–2.12 Å
O ×1 at 0.6667 0.3333 0.0863; neighbours 1 Mg at 1.95 Å, 3 Ti at 2.03 Å
O ×1 at 0.6667 0.3333 0.5813; neighbours 4 Ti at 1.92–2.08 Å
O ×3 at 0.1725 0.8275 0.0867; neighbours 3 Ti at 1.86–2.16 Å, 1 Mg at 2.10 Å
O ×1 at 0.3333 0.6667 0.2374; neighbours 1 Mg at 1.98 Å, 3 Ti at 2.08 Å
Volume 75.5 Å³ per formula unit, formation energy -3.082 eV/atom

* * *

# CuO with oxides of group 13 (±0.12 eV)

| element | reaction | reaction energy per formula unit formed (eV) |
| --- | --- | --- |
| B | B2O3 + CuO = CuB2O4 | −0.63 |
| Al | Al2O3 + CuO = CuAl2O4 | 0.22 |
| Ga | Ga2O3 + CuO = CuGa2O4 | 0.02 |